## Crystal structures (computed, from a machine-learned potential, ±1.2 kcal/mol per atom)

### Mg
Space group P6_3/mmc (No. 194), 2 atoms in the conventional cell
Cell: a = 3.178 Å, c = 5.190 Å
Mg ×2 at 0.3333 0.6667 0.2500; neighbours 12 Mg at 3.18 Å
Volume 22.7 Å³ per formula unit, formation energy 0 kcal/mol

### Mg
Space group Im-3m (No. 229), 2 atoms in the conventional cell
Cell: a = 3.564 Å
Mg ×2 at 0.0000 0.0000 0.0000; neighbours 8 Mg at 3.09 Å
Volume 22.6 Å³ per formula unit, formation energy 1 kcal/mol

### Mg
Space group P6/mmm (No. 191), 1 atoms in the conventional cell
Cell: a = 3.076 Å, c = 3.087 Å
Mg ×1 at 0.0000 0.0000 0.0000; neighbours 8 Mg at 3.08 Å
Volume 25.3 Å³ per formula unit, formation energy 6 kcal/mol

### Mg
Space group I4/mmm (No. 139), 2 atoms in the conventional cell
Cell: a = 3.608 Å, c = 3.477 Å
Mg ×2 at 0.0000 0.0000 0.0000; neighbours 10 Mg at 3.09–3.48 Å
Volume 22.6 Å³ per formula unit, formation energy 1 kcal/mol

### Mg
Space group R-3m (No. 166), 9 atoms in the conventional cell
Cell: a = 3.184 Å, c = 23.341 Å
Mg ×3 at 0.3333 0.6667 0.6667; neighbours 12 Mg at 3.18 Å
Mg ×6 at 0.3333 0.6667 0.8888; neighbours 12 Mg at 3.17 Å
Volume 22.8 Å³ per formula unit, formation energy 0 kcal/mol

### Mg3Mn
Space group Fm-3m (No. 225), 16 atoms in the conventional cell
Cell: a = 6.854 Å
Mg ×8 at 0.7500 0.7500 0.2500; neighbours 4 Mn at 2.97 Å, 10 Mg at 2.97–3.43 Å
Mg ×4 at 0.5000 0.0000 0.0000; neighbours 8 Mg at 2.97 Å, 6 Mn at 3.43 Å
Mn ×4 at 0.5000 0.0000 0.5000; neighbours 14 Mg at 2.97–3.43 Å
Volume 80.5 Å³ per formula unit, formation energy 10 kcal/mol

### Mg149Mn
Space group P-6m2 (No. 187), 150 atoms in the conventional cell
Cell: a = 15.883 Å, c = 15.533 Å
Mg ×6 at 0.6009 0.0001 0.5000; neighbours 12 Mg at 3.17–3.22 Å
Mg ×6 at 0.8037 0.0003 0.5000; neighbours 11 Mg at 3.11–3.22 Å, 1 Mn at 3.12 Å
Mg ×3 at 0.5999 0.1998 0.5000; neighbours 12 Mg at 3.17 Å
Mg ×3 at 0.3996 0.1998 0.5000; neighbours 12 Mg at 3.17–3.20 Å
Mg ×3 at 0.1995 0.3990 0.5000; neighbours 12 Mg at 3.17–3.20 Å
Mg ×3 at 0.4001 0.5999 0.5000; neighbours 12 Mg at 3.17–3.19 Å
Mg ×6 at 0.0654 0.1309 0.6634; neighbours 1 Mn at 3.11 Å, 11 Mg at 3.11–3.21 Å
Mg ×12 at 0.2661 0.3326 0.6664; neighbours 12 Mg at 3.16–3.20 Å
Mg ×6 at 0.4667 0.5333 0.6664; neighbours 12 Mg at 3.17–3.19 Å
Mg ×2 at 0.6667 0.3333 0.6667; neighbours 12 Mg at 3.17 Å
Mg ×6 at 0.2666 0.5332 0.6666; neighbours 12 Mg at 3.17 Å
Mg ×12 at 0.4667 0.1333 0.6667; neighbours 12 Mg at 3.17 Å
Mg ×6 at 0.2671 0.1336 0.6668; neighbours 12 Mg at 3.16–3.18 Å
Mg ×12 at 0.1995 0.1997 0.8325; neighbours 12 Mg at 3.16–3.21 Å
Mg ×2 at 0.0000 0.0000 0.8328; neighbours 12 Mg at 3.17–3.19 Å
Mg ×12 at 0.0000 0.3998 0.8332; neighbours 12 Mg at 3.17 Å
Mg ×6 at 0.6000 0.1999 0.8334; neighbours 12 Mg at 3.17 Å
Mg ×6 at 0.2000 0.4001 0.8333; neighbours 12 Mg at 3.17 Å
Mg ×6 at 0.8000 0.2000 0.8335; neighbours 12 Mg at 3.17 Å
Mg ×6 at 0.4000 0.6000 0.8334; neighbours 12 Mg at 3.17 Å
Mg ×3 at 0.0666 0.1332 0.0000; neighbours 12 Mg at 3.17 Å
Mg ×3 at 0.2664 0.1332 0.0000; neighbours 12 Mg at 3.17 Å
Mg ×6 at 0.6667 0.1333 0.0000; neighbours 12 Mg at 3.17 Å
Mg ×6 at 0.0665 0.3331 0.0000; neighbours 12 Mg at 3.17 Å
Mg ×1 at 0.6667 0.3333 0.0000; neighbours 12 Mg at 3.17 Å
Mg ×3 at 0.2666 0.5332 0.0000; neighbours 12 Mg at 3.17 Å
Mg ×3 at 0.4667 0.5333 0.0000; neighbours 12 Mg at 3.17 Å
Mn ×1 at 0.0000 0.0000 0.5000; neighbours 12 Mg at 3.11 Å
Volume 3393.8 Å³ per formula unit, formation energy 10 kcal/mol

### MgMn
Space group Pmma (No. 51), 4 atoms in the conventional cell
Cell: a = 4.794 Å, b = 2.985 Å, c = 5.125 Å
Mg ×2 at 0.7500 0.0000 0.3207; neighbours 8 Mn at 2.90–3.03 Å, 4 Mg at 2.98–3.02 Å
Mn ×2 at 0.2500 0.5000 0.1653; neighbours 8 Mg at 2.90–3.03 Å, 4 Mn at 2.94–2.98 Å
Volume 36.7 Å³ per formula unit, formation energy 8 kcal/mol

* * *

## Crystal structure

Mg15Mn
Space group P-6m2 (No. 187), 16 atoms in the conventional cell
Cell: a = 6.320 Å, c = 10.234 Å
Mg ×1 at 0.6667 0.3333 0.0000; neighbours 12 Mg at 3.16 Å
Mg ×3 at 0.6654 0.8327 0.5000; neighbours 10 Mg at 3.11–3.17 Å, 2 Mn at 3.16 Å
Mg ×3 at 0.6682 0.8341 0.0000; neighbours 12 Mg at 3.14–3.19 Å
Mg ×6 at 0.8311 0.6622 0.2552; neighbours 1 Mn at 3.08 Å, 11 Mg at 3.11–3.20 Å
Mg ×2 at 0.3333 0.6667 0.2489; neighbours 12 Mg at 3.14–3.16 Å
Mn ×1 at 0.6667 0.3333 0.5000; neighbours 12 Mg at 3.08–3.16 Å
Volume 354.0 Å³ per formula unit, formation energy 10 kcal/mol